Crystal structure (calculated, ±0.05 eV per atom)

### VWRe2
Space group Fm-3m (No. 225), 16 atoms in the conventional cell
Cell: a = 6.159 Å
V ×4 at 0.0000 0.0000 0.5000; neighbours 8 Re at 2.67 Å, 6 W at 3.08 Å
Re ×8 at 0.7500 0.7500 0.2500; neighbours 4 W at 2.67 Å, 4 V at 2.67 Å, 6 Re at 3.08 Å
W ×4 at 0.0000 0.0000 0.0000; neighbours 8 Re at 2.67 Å, 6 V at 3.08 Å
Volume 58.4 Å³ per formula unit, formation energy -0.67 eV per formula unit
Same arrangement of atoms: Rh2CuSn, Mg2PdAu, Ti2IrNi, HfCrAu2


Polymorphs of Y3ReB7 (±1.7 kcal/mol)

1) Cmcm, 128.9 Å³ per formula unit, relative energy 0.0 kcal/mol; a = 3.521 Å, b = 15.724 Å, c = 9.317 Å
   Y (0.000, 0.105, 0.440): 11 B at 2.64–2.74 Å, 2 Re at 3.00–3.05 Å, 7 Y at 3.46–3.60 Å
   Y (0.000, 0.242, 0.750): 11 B at 2.65–3.36 Å, 1 Re at 2.98 Å, 8 Y at 3.46–3.60 Å
   Re (0.500, 0.447, 0.250): 10 B at 2.33 Å, 5 Y at 2.98–3.05 Å, 2 Re at 3.52 Å
   B (0.000, 0.456, 0.750): 2 B at 1.76 Å, 2 Re at 2.33 Å, 5 Y at 2.68–3.36 Å
   B (0.000, 0.480, 0.405): 3 B at 1.76–1.89 Å, 2 Re at 2.33 Å, 4 Y at 2.64–2.66 Å
   B (0.000, 0.369, 0.349): 3 B at 1.82–1.85 Å, 2 Re at 2.34 Å, 4 Y at 2.65–2.67 Å
   B (0.000, 0.273, 0.466): 3 B at 1.85–2.01 Å, 6 Y at 2.65–2.74 Å
2) Cmcm, 137.2 Å³ per formula unit, relative energy 77.7 kcal/mol; a = 3.548 Å, b = 15.444 Å, c = 10.012 Å
   Y (0.000, 0.337, 0.441): 9 B at 2.60–2.86 Å, 3 Re at 3.04–3.29 Å, 7 Y at 3.43–3.83 Å
   Y (0.000, 0.466, 0.750): 14 B at 2.60–2.82 Å, 1 Re at 3.11 Å, 6 Y at 3.55–3.68 Å
   Re (0.500, 0.236, 0.250): 5 B at 2.29–2.44 Å, 7 Y at 3.04–3.29 Å, 2 Re at 3.55 Å
   B (0.000, 0.068, 0.435): 3 B at 1.71–1.76 Å, 4 Y at 2.61 Å
   B (0.000, 0.043, 0.602): 3 B at 1.71–1.77 Å, 4 Y at 2.60 Å
   B (0.500, 0.394, 0.250): 2 B at 1.77 Å, 1 Re at 2.44 Å, 6 Y at 2.75–2.80 Å
   B (0.000, 0.163, 0.158): 2 B at 1.74–1.84 Å, 2 Re at 2.29 Å, 5 Y at 2.80–2.86 Å


Polymorphs of MgY14Re2O28 (±7 kcal/mol)

a) C2, 601.6 Å³ per formula unit, relative energy 0.0 kcal/mol; a = 10.642 Å, b = 10.703 Å, c = 10.563 Å, β = 90.1 °
   Y: 7 to 8 O at 2.17–3.14 Å
   Mg: 6 O at 2.01–2.17 Å
   Re: 6 O at 1.80–2.01 Å
   O: 3 to 4 Y at 2.17–3.14 Å, 0 to 1 Re at 1.80–2.01 Å, 0 to 1 Mg at 2.01–2.17 Å
b) P1, 602.7 Å³ per formula unit, relative energy 17.4 kcal/mol; a = 7.542 Å, b = 7.563 Å, c = 10.567 Å, α = 90.2 °, β = 90.2 °, γ = 90.5 °
   Y: 6 to 8 O at 2.16–3.17 Å
   Mg: 6 O at 2.03–2.25 Å
   Re: 6 O at 1.75–2.04 Å
   O: 0 to 1 Mg at 2.03–2.25 Å, 2 to 4 Y at 2.16–3.17 Å, 0 to 1 Re at 1.75–2.04 Å
c) C2, 603.9 Å³ per formula unit, relative energy 6.1 kcal/mol; a = 10.732 Å, b = 10.664 Å, c = 10.553 Å, β = 90.2 °
   Y: 6 to 8 O at 2.18–3.12 Å
   Mg: 4 O at 1.89–1.91 Å
   Re: 6 O at 1.77–2.03 Å
   O: 0 to 1 Mg at 1.89–1.91 Å, 3 to 4 Y at 2.18–3.12 Å, 0 to 1 Re at 1.77–2.03 Å